## Solid-state reactions, energies at 0 K (calculated, from a machine-learned potential)

2 BaF2 + CuF2 ⟶ Ba2CuF6   -5 ± 1.5 kcal/mol
2 P2O5 + CdO ⟶ CdP4O11   -54 ± 6 kcal/mol
3 CsCl + 2 TlCl3 ⟶ Cs3Tl2Cl9   -36 ± 2 kcal/mol
2 BiBr3 + RbBr ⟶ RbBi2Br7   -5 ± 1.7 kcal/mol
P2O5 + 2 ZrO2 ⟶ Zr2P2O9   -64 ± 5 kcal/mol
3 ZrF4 + EuF3 ⟶ EuZr3F15   4 ± 3 kcal/mol


MnCl2 + 4 KCl = K4MnCl6   0.37 ± 0.08 eV
Li3N + Zn3N2 = 3 LiZnN   -1.48 ± 0.3 eV
La2O3 + 2 Al2O3 = La2Al4O9   0.72 ± 0.2 eV
3 MgCl2 + 2 NaCl = Na2Mg3Cl8   -0.03 ± 0.09 eV
MnTe + K2Te = K2MnTe2   -0.63 ± 0.15 eV
RbF + CeF3 = RbCeF4   -0.28 ± 0.04 eV
2 MnO2 + Sb2O3 = Mn2Sb2O7   -1.89 ± 0.18 eV
2 TiO2 + 3 Cs2O = Cs6Ti2O7   -6.19 ± 0.2 eV
HfS2 + Nd2S3 = Nd2HfS5   -0.42 ± 0.18 eV
HfS2 + EuS = EuHfS3   -0.13 ± 0.11 eV


2 P2O5 + ZrO2 = ZrP4O12   -281 ± 30 kJ/mol
Li2O + 7 GeO2 = Li2Ge7O15   -61 ± 40 kJ/mol
3 Rb2O + Y2O3 = 2 Rb3YO3   -25 ± 20 kJ/mol
3 Bi2O3 + Tc2O7 = 2 Bi3TcO8   -246 ± 40 kJ/mol
5 LaN + 4 BN = La5B4N9   -150 ± 60 kJ/mol
5 La2S3 + Tl2S = 2 TlLa5S8   -6 ± 60 kJ/mol
SbCl5 + 3 ICl = SbI3Cl8   -20 ± 8 kJ/mol
HfF4 + FeF2 = FeHfF6   12 ± 6 kJ/mol


4 ThO2 + CeO2 → CeTh4O10   0.16 ± 0.2 eV
3 KF + YbF3 → K3YbF6   0.31 ± 0.07 eV
SnO2 + HgO → HgSnO3   0.19 ± 0.08 eV
2 SbF5 + IF5 → Sb2IF15   -0.28 ± 0.13 eV
Li3N + 2 Hf3N4 → 3 LiHf2N3   -1.23 ± 0.6 eV
2 Tl2S + SnS → Tl4SnS3   0.11 ± 0.18 eV
7 Ta2O5 + Ho2O3 → 2 HoTa7O19   -2.13 ± 0.7 eV
2 Nb2O5 + Cs2O → Cs2Nb4O11   -4.46 ± 0.3 eV
In2S3 + 3 Nd2S3 → 2 Nd3InS6   -0.30 ± 0.5 eV
TlF3 + GaF3 → TlGaF6   0.13 ± 0.06 eV


3 MoO3 + Rb2O → Rb2Mo3O10
Formation energies (kJ/mol): MoO3 -752.99; Rb2O -323.97; Rb2Mo3O10 -3079.48.
ΔE = 1×(-3079.48) − 3×(-752.99) − 1×(-323.97) ≈ -497 ± 20 kJ/mol

3 B2O3 + Tb2O3 → 2 TbB3O6
Formation energies (kJ/mol): B2O3 -1294.84; Tb2O3 -1859.55; TbB3O6 -3003.27.
ΔE = 2×(-3003.27) − 3×(-1294.84) − 1×(-1859.55) ≈ -262 ± 30 kJ/mol

3 MnO2 + 4 BaO → Ba4Mn3O10
Formation energies (kJ/mol): MnO2 -530; BaO -553; Ba4Mn3O10 -4318.
ΔE = 1×(-4318) − 3×(-530) − 4×(-553) = -516 ± 30 kJ/mol

Re2O7 + 5 CaO → Ca5Re2O12
Formation energies (kJ/mol): Re2O7 -1286.8; CaO -635.3; Ca5Re2O12 -4847.4.
ΔE = 1×(-4847.4) − 1×(-1286.8) − 5×(-635.3) ≈ -384 ± 30 kJ/mol

HfS2 + Ce2S3 → Ce2HfS5
Formation energies (kJ/mol): HfS2 -515; Ce2S3 -1189; Ce2HfS5 -1750.
ΔE = 1×(-1750) − 1×(-515) − 1×(-1189) = -46 ± 18 kJ/mol

2 BF3 + CaF2 → CaB2F8
Formation energies (kJ/mol): BF3 -1169; CaF2 -1233; CaB2F8 -3707.
ΔE = 1×(-3707) − 2×(-1169) − 1×(-1233) = -136 ± 8 kJ/mol

4 TiO2 + Li2O → Li2Ti4O9
Formation energies (kJ/mol): TiO2 -948.7; Li2O -601.0; Li2Ti4O9 -4511.8.
ΔE = 1×(-4511.8) − 4×(-948.7) − 1×(-601.0) ≈ -116 ± 20 kJ/mol

2 MnO2 + TeO2 → Mn2TeO6
Formation energies (kJ/mol): MnO2 -530.3; TeO2 -325.1; Mn2TeO6 -1441.1.
ΔE = 1×(-1441.1) − 2×(-530.3) − 1×(-325.1) ≈ -55 ± 30 kJ/mol

Sm2Se3 + K2Se → 2 KSmSe2
Formation energies (kJ/mol): Sm2Se3 -1050; K2Se -371; KSmSe2 -775.
ΔE = 2×(-775) − 1×(-1050) − 1×(-371) = -129 ± 20 kJ/mol

NaCl + YbCl3 → NaYbCl4
Formation energies (kJ/mol): NaCl -413; YbCl3 -929; NaYbCl4 -1355.
ΔE = 1×(-1355) − 1×(-413) − 1×(-929) = -13 ± 4 kJ/mol


3 MoO3 + Ho2O3 -> Ho2Mo3O12
Formation energies (kcal/mol): MoO3 -180; Ho2O3 -451; Ho2Mo3O12 -1031.
ΔE = 1×(-1031) − 3×(-180) − 1×(-451) = -40 ± 7 kcal/mol

Bi2O3 + 2 K2O -> K4Bi2O5
Formation energies (kcal/mol): Bi2O3 -136.6; K2O -83.7; K4Bi2O5 -382.3.
ΔE = 1×(-382.3) − 1×(-136.6) − 2×(-83.7) ≈ -78 ± 4 kcal/mol

3 Ta2O5 + 4 PbO -> Pb4Ta6O19
Formation energies (kcal/mol): Ta2O5 -495.3; PbO -52.0; Pb4Ta6O19 -1731.5.
ΔE = 1×(-1731.5) − 3×(-495.3) − 4×(-52.0) ≈ -38 ± 11 kcal/mol